Crystal structures (calculated, ±0.7 kcal/mol per atom)

NaTiSe4
Space group P2_1/c (No. 14), 48 atoms in the conventional cell
Cell: a = 12.847 Å, b = 7.140 Å, c = 12.968 Å, β = 106.14 °
Na ×4 at 0.9039 0.6874 0.1291
Na ×4 at 0.5373 0.6681 0.1175
Ti ×4 at 0.2692 0.7269 0.3834
Ti ×4 at 0.2187 0.7988 0.6245
Se ×4 at 0.3217 0.9893 0.5004
Se ×4 at 0.4008 0.8138 0.2570
Se ×4 at 0.2693 0.0097 0.0343
Se ×4 at 0.4553 0.9093 0.8951
Se ×4 at 0.0902 0.0812 0.6001
Se ×4 at 0.2476 0.0869 0.7466
Se ×4 at 0.1219 0.6217 0.7285
Se ×4 at 0.1038 0.6370 0.4504
Volume 142.8 Å³ per formula unit, formation energy −135 kcal/mol

---

InBF4
Space group Pnma (No. 62), 24 atoms in the conventional cell
Cell: a = 9.121 Å, b = 5.613 Å, c = 7.309 Å
In ×4 at 0.1848 0.2500 0.3317
B ×4 at 0.5644 0.2500 0.6879
F ×8 at 0.9216 0.5468 0.2991
F ×4 at 0.6773 0.2500 0.5588
F ×4 at 0.4283 0.2500 0.6038
Volume 93.5 Å³ per formula unit, formation energy −378 kcal/mol